## Relaxed crystal structures (computed, from a machine-learned potential, ±0.05 eV/atom)

Fe3Co
Space group P4/mmm (No. 123), 4 atoms in the conventional cell
Cell: a = 4.018 Å, c = 2.836 Å
Fe ×1 at 0.0000 0.0000 0.0000; neighbours 10 Fe at 2.46–2.84 Å, 4 Co at 2.84 Å
Fe ×2 at 0.0000 0.5000 0.5000; neighbours 4 Co at 2.46 Å, 10 Fe at 2.46–2.84 Å
Co ×1 at 0.5000 0.5000 0.0000; neighbours 12 Fe at 2.46–2.84 Å, 2 Co at 2.84 Å
Volume 45.8 Å³ per formula unit, formation energy -0.068 eV/atom

---

CeSe2
Space group P2_1/m (No. 11), 12 atoms in the conventional cell
Cell: a = 5.941 Å, b = 5.195 Å, c = 11.304 Å, β = 92.93 °
Ce ×2 at 0.0235 0.2500 0.1558; neighbours 7 Se at 2.87–3.17 Å
Ce ×2 at 0.5969 0.7500 0.3404; neighbours 8 Se at 2.93–3.29 Å
Se ×2 at 0.1812 0.2500 0.9204; neighbours 4 Ce at 2.87–3.29 Å
Se ×2 at 0.0884 0.7500 0.3143; neighbours 1 Se at 2.44 Å, 4 Ce at 2.95–3.17 Å
Se ×2 at 0.4808 0.7500 0.7738; neighbours 4 Ce at 2.93–3.14 Å
Se ×2 at 0.2466 0.7500 0.5183; neighbours 1 Se at 2.44 Å, 3 Ce at 2.97–3.16 Å
Volume 87.1 Å³ per formula unit, formation energy -1.778 eV/atom